# Relaxed crystal structures (computed, machine-learned potential, ±0.7 kcal/mol per atom)

MgLaFeSnO6
Space group F-43m (No. 216), 40 atoms in the conventional cell
Cell: a = 7.868 Å
La ×4 at 0.0000 0.5000 0.0000; neighbours 12 O at 2.78 Å
Mg ×4 at 0.0000 0.0000 0.0000
Fe ×4 at 0.2500 0.2500 0.7500; neighbours 6 O at 1.95 Å
Sn ×4 at 0.2500 0.2500 0.2500; neighbours 6 O at 1.99 Å
O ×24 at 0.9972 0.2500 0.2500; neighbours 1 Fe at 1.95 Å, 1 Sn at 1.99 Å, 2 La at 2.78 Å
Volume 121.8 Å³ per formula unit, formation energy -523 kcal/mol
Same arrangement of atoms: LiBaBiHfO6

---

Sr2Mg4La14Fe12O45
Space group P1 (No. 1), 77 atoms in the conventional cell
Cell: a = 5.558 Å, b = 5.569 Å, c = 31.007 Å, α = 90.18 °, β = 90.11 °, γ = 90.14 °
Sr: neighbours 12 O at 2.53–3.30 Å
La: neighbours 10 to 12 O at 2.33–3.38 Å
Mg: neighbours 5 O at 1.90–2.03 Å
Fe: neighbours 5 to 6 O at 1.82–2.18 Å
O: neighbours 1 to 2 Fe at 1.82–2.18 Å, 2 to 4 La at 2.33–3.38 Å, 0 to 1 Mg at 1.90–2.03 Å, 0 to 2 Sr at 2.53–3.30 Å
Volume 959.6 Å³ per formula unit, formation energy -5100 kcal/mol

---

Sr2Mg4La14Fe12O45
Space group P1 (No. 1), 77 atoms in the conventional cell
Cell: a = 5.548 Å, b = 7.779 Å, c = 22.265 Å, α = 90.09 °, β = 90.05 °, γ = 90.02 °
Sr: neighbours 10 to 11 O at 2.44–3.23 Å
La: neighbours 10 to 12 O at 2.33–3.38 Å
Mg: neighbours 5 O at 1.89–2.04 Å
Fe: neighbours 5 to 6 O at 1.84–2.11 Å
O: neighbours 0 to 2 Fe at 1.84–2.11 Å, 2 to 4 La at 2.33–3.38 Å, 0 to 2 Sr at 2.44–3.23 Å, 0 to 2 Mg at 1.89–2.04 Å
Volume 960.8 Å³ per formula unit, formation energy -5088 kcal/mol

---

MgLaFeTaO6
Space group Pc (No. 7), 20 atoms in the conventional cell
Cell: a = 5.392 Å, b = 5.542 Å, c = 9.585 Å, β = 123.95 °
La ×2 at 0.2586 0.7919 0.2513; neighbours 11 O at 2.34–3.40 Å
Mg ×2 at 0.7834 0.3013 0.2868; neighbours 6 O at 2.07–2.34 Å
Ta ×2 at 0.4968 0.2499 0.4992; neighbours 6 O at 1.95–2.04 Å
Fe ×2 at 0.0037 0.7492 0.5028; neighbours 6 O at 2.03–2.24 Å
O ×2 at 0.1294 0.7945 0.7630; neighbours 1 Ta at 2.02 Å, 1 Mg at 2.07 Å, 1 Fe at 2.20 Å, 2 La at 2.42–3.34 Å
O ×2 at 0.7499 0.9465 0.9432; neighbours 1 Ta at 2.04 Å, 1 Fe at 2.04 Å, 1 Mg at 2.11 Å, 2 La at 2.66–2.82 Å
O ×2 at 0.4101 0.9402 0.5707; neighbours 1 Ta at 2.00 Å, 1 Fe at 2.18 Å, 1 Mg at 2.34 Å, 2 La at 2.73–2.81 Å
O ×2 at 0.8136 0.3250 0.7315; neighbours 1 Ta at 1.95 Å, 1 Mg at 2.17 Å, 1 Fe at 2.24 Å, 2 La at 2.39–3.17 Å
O ×2 at 0.2213 0.4369 0.5286; neighbours 1 Ta at 1.96 Å, 1 Fe at 2.03 Å, 1 Mg at 2.32 Å, 2 La at 2.39–3.40 Å
O ×2 at 0.6333 0.4876 0.9229; neighbours 1 Ta at 1.95 Å, 1 Fe at 2.14 Å, 1 Mg at 2.22 Å, 1 La at 2.34 Å
Volume 118.8 Å³ per formula unit, formation energy -676 kcal/mol

* * *

# Relaxed crystal structures (±0.05 eV per atom)

### Mg14LaFe
Space group Amm2 (No. 38), 32 atoms in the conventional cell
Cell: a = 10.311 Å, b = 6.214 Å, c = 11.559 Å
La ×2; neighbours 2 Fe at 3.13 Å, 14 Mg at 3.22–4.13 Å
Mg ×2; neighbours 12 Mg at 3.11–3.34 Å
Mg ×2; neighbours 12 Mg at 3.11–3.32 Å
Mg ×4; neighbours 1 Fe at 2.92 Å, 8 Mg at 3.01–3.33 Å, 2 La at 3.26–3.30 Å
Mg ×4; neighbours 12 Mg at 3.04–3.46 Å
Mg ×8; neighbours 10 Mg at 3.07–3.44 Å, 1 Fe at 3.14 Å, 1 La at 3.28 Å
Mg ×4; neighbours 1 Fe at 2.95 Å, 11 Mg at 3.12–3.46 Å, 2 La at 4.13 Å
Mg ×4; neighbours 11 Mg at 3.05–3.36 Å, 1 La at 3.22 Å
Fe ×2; neighbours 8 Mg at 2.92–3.14 Å, 2 La at 3.13 Å
Volume 370.3 Å³ per formula unit, formation energy 1.30 eV per formula unit

---

### Ba3SrCu4O12
Space group P4/mmm (No. 123), 20 atoms in the conventional cell
Cell: a = 7.840 Å, c = 3.925 Å
Ba ×2; neighbours 12 O at 2.76–2.85 Å
Ba ×1; neighbours 12 O at 2.79–2.86 Å
Sr ×1; neighbours 12 O at 2.69–2.70 Å
Cu ×4; neighbours 6 O at 1.96 Å
O ×4; neighbours 2 Cu at 1.96 Å, 1 Sr at 2.69 Å, 3 Ba at 2.77–2.86 Å
O ×4; neighbours 2 Cu at 1.96 Å, 2 Sr at 2.70 Å, 2 Ba at 2.85 Å
O ×4; neighbours 2 Cu at 1.96 Å, 4 Ba at 2.76–2.79 Å
Volume 241.3 Å³ per formula unit, formation energy −28.58 eV per formula unit

---

### Rb3NbS4
Space group Pnma (No. 62), 32 atoms in the conventional cell
Cell: a = 9.522 Å, b = 10.905 Å, c = 9.599 Å
Rb ×8; neighbours 7 S at 3.30–3.61 Å
Rb ×4; neighbours 7 S at 3.24–3.80 Å
Nb ×4; neighbours 4 S at 2.27 Å
S ×4; neighbours 1 Nb at 2.27 Å, 5 Rb at 3.24–3.32 Å
S ×4; neighbours 1 Nb at 2.28 Å, 6 Rb at 3.40–3.61 Å
S ×8; neighbours 1 Nb at 2.27 Å, 5 Rb at 3.35–3.80 Å
Volume 249.2 Å³ per formula unit, formation energy −11.26 eV per formula unit

---

### Li4Ni3Mn2O10
Space group P1 (No. 1), 19 atoms in the conventional cell
Cell: a = 4.951 Å, b = 4.996 Å, c = 7.478 Å, α = 101.79 °, β = 108.78 °, γ = 100.83 °
Li ×1; neighbours 6 O at 1.98–2.23 Å
Li ×1; neighbours 6 O at 1.92–2.30 Å
Li ×1; neighbours 6 O at 1.98–2.29 Å
Li ×1; neighbours 6 O at 2.00–2.28 Å
Mn ×1; neighbours 6 O at 1.82–1.99 Å, 1 Mn at 2.75 Å
Mn ×1; neighbours 6 O at 1.86–1.98 Å, 1 Mn at 2.75 Å
Ni ×1; neighbours 6 O at 1.86–2.12 Å
Ni ×1; neighbours 6 O at 1.89–2.10 Å
Ni ×1; neighbours 6 O at 1.98–2.08 Å
O ×1; neighbours 3 Ni at 1.91–2.10 Å, 1 Mn at 1.99 Å, 2 Li at 2.12–2.28 Å
O ×1; neighbours 2 Mn at 1.86 Å, 3 Li at 2.04–2.13 Å
O ×1; neighbours 3 Ni at 1.93–2.07 Å, 1 Mn at 1.98 Å, 2 Li at 2.20–2.29 Å
O ×1; neighbours 2 Ni at 1.89 Å, 1 Mn at 1.98 Å, 2 Li at 2.05–2.23 Å
O ×1; neighbours 1 Mn at 1.82 Å, 3 Li at 1.92–2.00 Å, 1 Ni at 1.99 Å
O ×1; neighbours 1 Mn at 1.86 Å, 1 Ni at 1.89 Å, 3 Li at 1.98–2.07 Å
O ×1; neighbours 2 Ni at 1.86–1.98 Å, 1 Mn at 1.99 Å, 2 Li at 2.02–2.05 Å
O ×1; neighbours 3 Ni at 1.92–2.10 Å, 1 Mn at 1.93 Å, 2 Li at 2.06–2.30 Å
O ×1; neighbours 2 Mn at 1.83–1.89 Å, 3 Li at 2.01–2.23 Å
O ×1; neighbours 1 Mn at 1.95 Å, 3 Ni at 2.01–2.12 Å, 2 Li at 2.08 Å
Volume 164.9 Å³ per formula unit, formation energy −33.05 eV per formula unit

---

### CsHo2Cl7
Space group Pnma (No. 62), 40 atoms in the conventional cell
Cell: a = 13.030 Å, b = 6.932 Å, c = 12.616 Å
Cs ×4; neighbours 12 Cl at 3.51–4.05 Å
Ho ×4; neighbours 7 Cl at 2.68–2.76 Å
Ho ×4; neighbours 7 Cl at 2.66–2.71 Å
Cl ×8; neighbours 2 Ho at 2.68–2.70 Å, 2 Cs at 3.62–4.05 Å
Cl ×8; neighbours 2 Ho at 2.66–2.70 Å, 1 Cs at 3.51 Å
Cl ×8; neighbours 2 Ho at 2.68–2.71 Å, 2 Cs at 3.56–3.59 Å
Cl ×4; neighbours 2 Ho at 2.71–2.76 Å, 2 Cs at 3.56 Å
Volume 284.9 Å³ per formula unit, formation energy −26.32 eV per formula unit

---

### Tl2CoF4
Space group I4/mmm (No. 139), 14 atoms in the conventional cell
Cell: a = 4.093 Å, c = 13.888 Å
Tl ×4; neighbours 9 F at 2.87–2.91 Å
Co ×2; neighbours 6 F at 2.01–2.05 Å
F ×4; neighbours 1 Co at 2.01 Å, 5 Tl at 2.87–2.89 Å
F ×4; neighbours 2 Co at 2.05 Å, 4 Tl at 2.91 Å
Volume 116.3 Å³ per formula unit, formation energy −13.93 eV per formula unit

* * *

# Crystal structures of La2Fe2O5 (±1.4 kcal/mol)

1) Cc, 124.8 Å³ per formula unit, energy above the lowest 0.0 kcal/mol
   La: 8 O at 2.37–3.16 Å
   Fe: 4 to 6 O at 1.91–2.26 Å
   O: 2 Fe at 1.91–2.26 Å, 2 to 4 La at 2.37–3.16 Å

2) Pmm2, 116.2 Å³ per formula unit, energy above the lowest 10.5 kcal/mol
   La: 8 to 12 O at 2.44–3.26 Å
   Fe: 5 O at 1.96–2.03 Å
   O: 2 Fe at 1.96–2.03 Å, 4 La at 2.44–3.26 Å